# Li2ACPO7 (P2_1/m), A = Sm, Dy, Ho, Er, Tm and Lu (calculated, machine-learned potential, ±0.03 eV per atom)

| compound | a (Å) | b (Å) | c (Å) | β (°) | volume per formula unit (Å³) | A–O distance (Å) | energy of formation (eV per formula unit) |
| --- | --- | --- | --- | --- | --- | --- | --- |
| Li2SmCPO7 | 4.689 | 6.528 | 9.921 | 100.5 | 149.3 | 2.27 | −31.52 |
| Li2DyCPO7 | 4.667 | 6.585 | 9.545 | 98.3 | 145.1 | 2.22 | −31.79 |
| Li2HoCPO7 | 4.665 | 6.587 | 9.468 | 97.8 | 144.1 | 2.21 | −31.86 |
| Li2ErCPO7 | 4.662 | 6.585 | 9.413 | 97.4 | 143.3 | 2.20 | −31.92 |
| Li2TmCPO7 | 4.662 | 6.591 | 9.343 | 96.9 | 142.5 | 2.19 | −31.89 |
| Li2LuCPO7 | 4.657 | 6.581 | 9.240 | 96.1 | 140.8 | 2.16 | −31.82 |

---

# Li3XCPO7 (P2_1/m), X = Ti, V, Mn, Fe, Co and Ni (±0.03 eV/atom)

| compound | a (Å) | b (Å) | c (Å) | β (°) | volume per formula unit (Å³) | X–O distance (Å) | formation energy (eV/atom) |
| --- | --- | --- | --- | --- | --- | --- | --- |
| Li3TiCPO7 | 4.894 | 6.529 | 8.511 | 96.8 | 135.0 | 2.09 | -2.346 |
| Li3VCPO7 | 4.878 | 6.474 | 8.385 | 96.4 | 131.6 | 2.06 | -2.325 |
| Li3MnCPO7 | 4.906 | 6.446 | 8.509 | 96.6 | 133.7 | 2.08 | -2.330 |
| Li3FeCPO7 | 4.920 | 6.325 | 8.438 | 96.9 | 130.3 | 2.00 | -2.226 |
| Li3CoCPO7 | 4.899 | 6.329 | 8.354 | 96.1 | 128.8 | 2.00 | -2.198 |
| Li3NiCPO7 | 4.876 | 6.310 | 8.270 | 95.6 | 126.6 | 1.99 | -2.196 |

---

# Li3MgCPO7 polymorphs (±7 meV/atom)

1) P2_1/m, 127.9 Å³ per formula unit, energy above the lowest 0 meV/atom
   Li: 4 to 5 O at 1.88–2.19 Å
   Mg: 6 O at 1.99–2.23 Å
   P: 4 O at 1.52–1.54 Å
   C: 3 O at 1.28 Å
   O: 0 to 1 C at 1.28 Å, 1 to 3 Li at 1.88–2.19 Å, 0 to 1 Mg at 1.99–2.23 Å, 0 to 1 P at 1.52–1.54 Å
2) P2_1, 129.4 Å³ per formula unit, energy above the lowest 2 meV/atom
   Li: 4 to 5 O at 1.94–2.39 Å
   Mg: 6 O at 1.95–2.46 Å
   P: 4 O at 1.53 Å
   C: 3 O at 1.28 Å
   O: 0 to 1 C at 1.28 Å, 1 to 3 Li at 1.94–2.39 Å, 0 to 1 Mg at 1.95–2.46 Å, 0 to 1 P at 1.53 Å

---

# Crystal structure (±0.03 eV per atom)

### Li3MgCPO7
Space group P2_1 (No. 4), 26 atoms in the conventional cell
Cell: a = 4.944 Å, b = 6.364 Å, c = 8.230 Å, β = 91.89 °
Li ×2; neighbours 5 O at 2.00–2.10 Å
Li ×2; neighbours 5 O at 1.95–2.33 Å
Li ×2; neighbours 4 O at 1.94–2.39 Å
Mg ×2; neighbours 6 O at 1.95–2.46 Å
P ×2; neighbours 4 O at 1.53 Å
C ×2; neighbours 3 O at 1.28 Å
O ×2; neighbours 1 C at 1.28 Å, 2 Li at 2.01–2.10 Å, 1 Mg at 2.46 Å
O ×2; neighbours 1 C at 1.29 Å, 3 Li at 2.02–2.33 Å, 1 Mg at 2.10 Å
O ×2; neighbours 1 P at 1.54 Å, 1 Mg at 2.01 Å, 2 Li at 2.03–2.06 Å
O ×2; neighbours 1 P at 1.54 Å, 1 Mg at 1.99 Å, 2 Li at 2.00–2.28 Å
O ×2; neighbours 1 C at 1.28 Å, 1 Li at 1.95 Å, 1 Mg at 2.05 Å
O ×2; neighbours 1 P at 1.53 Å, 3 Li at 1.95–2.39 Å
O ×2; neighbours 1 P at 1.53 Å, 1 Li at 1.94 Å, 1 Mg at 1.95 Å
Volume 129.4 Å³ per formula unit, formation energy -32.62 eV per formula unit

---

# Crystal structures (±0.7 kcal/mol per atom)

Li4Co2C4SO16
Space group Fddd (No. 70), 216 atoms in the conventional cell, origin choice 2
Cell: a = 12.454 Å, b = 12.699 Å, c = 13.448 Å
Li ×16 at 0.6250 0.8307 0.6250; neighbours 6 O at 2.10–2.29 Å
Li ×16 at 0.4183 0.6250 0.6250; neighbours 6 O at 2.07–2.37 Å
Co ×16 at 0.7500 0.0000 0.7500; neighbours 6 O at 1.90–1.91 Å
C ×32 at 0.4699 0.7820 0.4590; neighbours 3 O at 1.27 Å
S ×8 at 0.3750 0.8750 0.8750; neighbours 4 O at 1.48 Å
O ×32 at 0.4789 0.8542 0.5245; neighbours 1 C at 1.28 Å, 1 Co at 1.90 Å, 1 Li at 2.29 Å
O ×32 at 0.8047 0.8058 0.4344; neighbours 1 S at 1.48 Å, 2 Li at 2.07–2.10 Å
O ×32 at 0.5348 0.7755 0.3859; neighbours 1 C at 1.27 Å, 1 Co at 1.91 Å, 1 Li at 2.09 Å
O ×32 at 0.6454 0.9625 0.5296; neighbours 1 C at 1.29 Å, 1 Co at 1.91 Å, 2 Li at 2.12–2.37 Å
Volume 265.8 Å³ per formula unit, formation energy -1035 kcal/mol

---

Be3Si3C4SO12
Space group P1 (No. 1), 46 atoms in the conventional cell
Cell: a = 7.665 Å, b = 9.345 Å, c = 9.608 Å, α = 103.27 °, β = 95.68 °, γ = 96.13 °
Be ×1 at 0.4325 0.3264 0.8539; neighbours 3 O at 1.50–1.53 Å
Be ×1 at 0.2767 0.0287 0.0666; neighbours 2 O at 1.47 Å, 1 C at 1.84 Å
Be ×1 at 0.3956 0.3324 0.3744; neighbours 2 O at 1.55–1.58 Å, 1 C at 1.90 Å
Be ×1 at 0.9492 0.4887 0.6113; neighbours 3 O at 1.53–1.56 Å
Be ×1 at 0.1903 0.9292 0.4773; neighbours 4 O at 1.49–1.78 Å
Be ×1 at 0.8565 0.9483 0.3522; neighbours 3 O at 1.49–1.59 Å
Si ×1 at 0.0735 0.2366 0.4296; neighbours 4 O at 1.58–1.87 Å
Si ×1 at 0.9707 0.6676 0.3835; neighbours 4 O at 1.55–1.68 Å
Si ×1 at 0.4900 0.9389 0.3080; neighbours 4 O at 1.56–1.70 Å
Si ×1 at 0.3475 0.0045 0.7711; neighbours 4 O at 1.56–1.82 Å
Si ×1 at 0.4723 0.4615 0.1495; neighbours 3 O at 1.57–1.68 Å, 1 C at 1.99 Å
Si ×1 at 0.7160 0.5501 0.8377; neighbours 4 O at 1.54–1.74 Å
C ×1 at 0.3981 0.1723 0.4535; neighbours 2 O at 1.29–1.32 Å
C ×1 at 0.2355 0.6801 0.9523; neighbours 1 O at 1.13 Å
C ×1 at 0.7089 0.5579 0.1290; neighbours 2 O at 1.27 Å, 1 Si at 1.99 Å
C ×1 at 0.5410 0.7718 0.7631; neighbours 2 O at 1.24–1.26 Å, 1 S at 1.86 Å
C ×1 at 0.0772 0.1217 0.0768; neighbours 1 S at 1.51 Å, 1 Be at 1.84 Å
C ×1 at 0.4594 0.5191 0.5078; neighbours 1 C at 1.31 Å, 1 S at 1.86 Å, 1 Be at 1.90 Å
C ×1 at 0.3170 0.6746 0.3384; neighbours 3 O at 1.36–1.42 Å, 1 C at 1.52 Å
C ×1 at 0.3972 0.6326 0.4722; neighbours 2 C at 1.31–1.52 Å, 1 S at 1.76 Å
S ×1 at 0.9067 0.1762 0.0330; neighbours 1 C at 1.51 Å
S ×1 at 0.3540 0.6389 0.6496; neighbours 3 C at 1.76–1.86 Å
O ×1 at 0.5163 0.0835 0.4538; neighbours 1 C at 1.29 Å, 1 Si at 1.69 Å
O ×1 at 0.2753 0.9727 0.9099; neighbours 1 Be at 1.47 Å, 1 Si at 1.57 Å
O ×1 at 0.3946 0.9924 0.1816; neighbours 1 Be at 1.48 Å, 1 Si at 1.56 Å
O ×1 at 0.5104 0.3615 0.2569; neighbours 1 Be at 1.55 Å, 1 Si at 1.57 Å
O ×1 at 0.9378 0.6013 0.5144; neighbours 1 Si at 1.55 Å, 1 Be at 1.56 Å
O ×1 at 0.4283 0.1666 0.7764; neighbours 1 Be at 1.50 Å, 1 Si at 1.56 Å
O ×1 at 0.8819 0.5280 0.7600; neighbours 1 Be at 1.55 Å, 1 Si at 1.55 Å
O ×1 at 0.1882 0.3118 0.3303; neighbours 1 Be at 1.58 Å, 1 Si at 1.59 Å
O ×1 at 0.1324 0.7100 0.0260; neighbours 1 C at 1.13 Å
O ×1 at 0.1431 0.6172 0.3066; neighbours 1 C at 1.36 Å, 1 Si at 1.64 Å
O ×1 at 0.7790 0.5903 0.0223; neighbours 1 C at 1.28 Å, 1 Si at 1.73 Å
O ×1 at 0.0357 0.3474 0.5708; neighbours 1 Be at 1.53 Å, 1 Si at 1.58 Å
O ×1 at 0.2396 0.1146 0.4718; neighbours 1 C at 1.32 Å, 1 Be at 1.75 Å, 1 Si at 1.87 Å
O ×1 at 0.6659 0.7246 0.8275; neighbours 1 C at 1.26 Å, 1 Si at 1.74 Å
O ×1 at 0.9211 0.1054 0.3557; neighbours 1 Be at 1.49 Å, 1 Si at 1.58 Å
O ×1 at 0.5421 0.4418 0.7980; neighbours 1 Be at 1.52 Å, 1 Si at 1.54 Å
O ×1 at 0.9926 0.8477 0.4034; neighbours 2 Be at 1.59–1.64 Å, 1 Si at 1.64 Å
O ×1 at 0.4047 0.6228 0.2251; neighbours 1 C at 1.36 Å, 1 Si at 1.68 Å
O ×1 at 0.8036 0.5939 0.2512; neighbours 1 C at 1.27 Å, 1 Si at 1.68 Å
O ×1 at 0.3658 0.3835 0.9984; neighbours 1 Be at 1.53 Å, 1 Si at 1.57 Å
O ×1 at 0.5412 0.9072 0.7764; neighbours 1 C at 1.24 Å, 1 Si at 1.82 Å
O ×1 at 0.3322 0.8320 0.3646; neighbours 1 C at 1.42 Å, 1 Si at 1.70 Å, 1 Be at 1.78 Å
O ×1 at 0.6689 0.8732 0.3011; neighbours 1 Be at 1.51 Å, 1 Si at 1.56 Å
O ×1 at 0.2334 0.9127 0.6272; neighbours 1 Be at 1.49 Å, 1 Si at 1.57 Å
Volume 330.3 Å³ per formula unit, formation energy -968 kcal/mol

---

# C2S3 polymorphs (±3 kJ/mol)

A) P2_1/c, 95.1 Å³ per formula unit, energy above the lowest 15.7 kJ/mol; a = 5.873 Å, b = 6.442 Å, c = 10.646 Å, β = 109.2 °
   C: 0 to 1 C at 1.36 Å, 2 to 3 S at 1.65–1.73 Å
   S: 1 to 2 C at 1.65–1.73 Å

B) P2_1/c, 91.2 Å³ per formula unit, energy above the lowest 0.0 kJ/mol; a = 7.422 Å, b = 10.416 Å, c = 9.816 Å, β = 106.0 °
   C: 0 to 2 C at 1.37–1.42 Å, 1 to 3 S at 1.64–1.76 Å
   S: 1 to 2 C at 1.64–1.76 Å, 0 to 1 S at 2.08 Å

---

# Li6E2C4SO16 (Fd-3), E = V, Mn, Co and Ni (±3 kJ/mol per atom)

- Li6V2C4SO16: a 13.069 Å, volume per formula unit 279.0 Å³, formation energy −5586 kJ/mol
- Li6Mn2C4SO16: a 13.145 Å, volume per formula unit 283.9 Å³, formation energy −5584 kJ/mol
- Li6Co2C4SO16: a 13.019 Å, volume per formula unit 275.8 Å³, formation energy −5247 kJ/mol
- Li6Ni2C4SO16: a 12.961 Å, volume per formula unit 272.1 Å³, formation energy −5245 kJ/mol

---

# SiC polymorphs (±0.3 kcal/mol)

A) P6_3mc, 20.5 Å³ per formula unit, relative energy 0.0 kcal/mol; a = 3.073 Å, c = 20.095 Å
   Si: 4 C at 1.88 Å
   C: 4 Si at 1.88 Å
B) F-43m, 20.5 Å³ per formula unit, relative energy 0.0 kcal/mol; a = 4.347 Å
   Si: 4 C at 1.88 Å
   C: 4 Si at 1.88 Å
C) P6_3mc, 20.5 Å³ per formula unit, relative energy 0.3 kcal/mol; a = 3.069 Å, c = 5.037 Å
   Si: 4 C at 1.88 Å
   C: 4 Si at 1.88 Å
D) P3m1, 20.5 Å³ per formula unit, relative energy 0.1 kcal/mol; a = 3.072 Å, c = 47.751 Å
   Si: 4 C at 1.88 Å
   C: 4 Si at 1.88 Å